Relaxed crystal structures (calculated, from a machine-learned potential, ±1.2 kcal/mol per atom)

### Er2RuGe2
Space group C2/m (No. 12), 20 atoms in the conventional cell
Cell: a = 10.568 Å, b = 4.224 Å, c = 10.006 Å, β = 118.03 °
Er ×4 at 0.5002 0.5000 0.1733; neighbours 7 Ge at 2.89–3.40 Å, 4 Ru at 3.04–3.10 Å, 7 Er at 3.47–4.22 Å
Er ×4 at 0.8153 0.0000 0.3892; neighbours 6 Ge at 2.88–3.13 Å, 2 Ru at 3.21 Å, 9 Er at 3.47–4.22 Å
Ge ×4 at 0.6435 0.0000 0.0652; neighbours 3 Ru at 2.43–2.50 Å, 1 Ge at 2.68 Å, 6 Er at 2.88–3.40 Å
Ge ×4 at 0.5138 0.0000 0.3767; neighbours 1 Ru at 2.59 Å, 1 Ge at 2.62 Å, 7 Er at 2.89–3.13 Å
Ru ×4 at 0.2283 0.5000 0.8703; neighbours 4 Ge at 2.43–2.59 Å, 6 Er at 3.04–3.21 Å, 2 Ru at 3.21 Å
Volume 98.6 Å³ per formula unit, formation energy -103 kcal/mol

---

### Er2Ru3Ge5
Space group Ibam (No. 72), 40 atoms in the conventional cell
Cell: a = 9.731 Å, b = 12.384 Å, c = 5.673 Å
Er ×8 at 0.7311 0.8596 0.5000; neighbours 10 Ge at 2.95–3.42 Å, 7 Ru at 3.12–3.83 Å, 4 Er at 3.94–4.49 Å
Ge ×4 at 0.5000 0.0000 0.2500; neighbours 4 Ru at 2.48 Å, 2 Ge at 2.84 Å, 4 Er at 3.18 Å
Ge ×8 at 0.5000 0.2943 0.7500; neighbours 3 Ru at 2.46–2.55 Å, 4 Ge at 2.68–2.84 Å, 4 Er at 3.08–3.27 Å
Ge ×8 at 0.1778 0.0866 0.0000; neighbours 3 Ru at 2.39–2.48 Å, 2 Ge at 2.68 Å, 4 Er at 2.95–3.42 Å
Ru ×4 at 0.0000 0.0000 0.2500; neighbours 6 Ge at 2.48–2.55 Å, 2 Ru at 2.84 Å, 4 Er at 3.45 Å
Ru ×8 at 0.4105 0.1483 0.0000; neighbours 5 Ge at 2.39–2.48 Å, 5 Er at 3.12–3.83 Å, 2 Ru at 3.33 Å
Volume 170.9 Å³ per formula unit, formation energy -157 kcal/mol

---

### Er9Ge4S21
Space group R3 (No. 146), 204 atoms in the conventional cell
Cell: a = 16.708 Å, c = 17.399 Å
Er ×9 at 0.1688 0.2002 0.2589; neighbours 8 S at 2.72–3.06 Å
Er ×9 at 0.1610 0.1860 0.6116; neighbours 7 S at 2.63–2.99 Å
Er ×9 at 0.5048 0.8628 0.6080; neighbours 8 S at 2.71–3.26 Å
Er ×9 at 0.5069 0.1479 0.4323; neighbours 8 S at 2.63–3.13 Å
Er ×9 at 0.8294 0.8049 0.4418; neighbours 8 S at 2.68–3.43 Å
Er ×9 at 0.8304 0.8046 0.7708; neighbours 8 S at 2.72–3.32 Å
Ge ×9 at 0.0001 0.3339 0.6303; neighbours 4 S at 2.19–2.22 Å
Ge ×9 at 0.6673 0.9942 0.4625; neighbours 4 S at 2.18–2.22 Å
Ge ×3 at 0.0000 0.0000 0.8480; neighbours 6 S at 2.55–2.70 Å
Ge ×3 at 0.0000 0.0000 0.3280; neighbours 6 S at 2.36–2.46 Å
S ×9 at 0.9840 0.1217 0.5869; neighbours 4 Er at 2.63–3.32 Å
S ×9 at 0.3177 0.7886 0.5904; neighbours 1 Ge at 2.55 Å, 4 Er at 2.74–3.13 Å
S ×9 at 0.9808 0.1143 0.2528; neighbours 1 Ge at 2.46 Å, 4 Er at 2.72–3.43 Å
S ×9 at 0.6855 0.2082 0.4232; neighbours 4 Er at 2.63–3.06 Å
S ×9 at 0.0131 0.8889 0.4025; neighbours 1 Ge at 2.36 Å, 3 Er at 2.75–2.82 Å
S ×9 at 0.0160 0.8754 0.7604; neighbours 4 Er at 2.68–3.26 Å, 1 Ge at 2.70 Å
S ×9 at 0.9951 0.3354 0.5047; neighbours 1 Ge at 2.19 Å, 3 Er at 2.83–2.90 Å
S ×9 at 0.6664 0.9956 0.3369; neighbours 1 Ge at 2.18 Å, 3 Er at 2.81–2.85 Å
S ×9 at 0.6569 0.8704 0.5183; neighbours 1 Ge at 2.21 Å, 3 Er at 2.83–3.01 Å
S ×9 at 0.9851 0.5435 0.5165; neighbours 1 Ge at 2.22 Å, 3 Er at 2.74–3.12 Å
S ×9 at 0.3035 0.2011 0.5141; neighbours 1 Ge at 2.22 Å, 3 Er at 2.74–2.87 Å
S ×9 at 0.6824 0.7937 0.6844; neighbours 1 Ge at 2.22 Å, 3 Er at 2.78–2.99 Å
S ×9 at 0.3495 0.1279 0.3505; neighbours 1 Ge at 2.21 Å, 3 Er at 2.78–2.97 Å
S ×9 at 0.6854 0.7954 0.3499; neighbours 1 Ge at 2.22 Å, 3 Er at 2.76–3.00 Å
Volume 701.0 Å³ per formula unit, formation energy -1363 kcal/mol

---

Relaxed crystal structures (±5 kJ/mol per atom)

Er2SiGe
Space group Amm2 (No. 38), 8 atoms in the conventional cell
Cell: a = 3.850 Å, b = 4.182 Å, c = 10.432 Å
Er ×2; neighbours 4 Si at 2.90 Å, 3 Ge at 2.92–3.11 Å, 10 Er at 3.49–4.18 Å
Er ×2; neighbours 3 Si at 2.89–3.13 Å, 4 Ge at 2.91 Å, 10 Er at 3.49–4.18 Å
Si ×2; neighbours 2 Ge at 2.57 Å, 7 Er at 2.89–3.13 Å
Ge ×2; neighbours 2 Si at 2.57 Å, 7 Er at 2.91–3.11 Å
Volume 84.0 Å³ per formula unit, formation energy -357 kJ/mol

ErSnGe
Space group Cmcm (No. 63), 12 atoms in the conventional cell
Cell: a = 4.199 Å, b = 15.987 Å, c = 4.015 Å
Er ×4; neighbours 6 Ge at 2.98–3.17 Å, 4 Sn at 3.19–3.26 Å, 6 Er at 3.64–4.20 Å
Sn ×4; neighbours 4 Sn at 2.91 Å, 4 Er at 3.19–3.26 Å
Ge ×4; neighbours 2 Ge at 2.64 Å, 6 Er at 2.98–3.17 Å
Volume 67.4 Å³ per formula unit, formation energy -207 kJ/mol

Er4Zn5Ge6
Space group Cmc2_1 (No. 36), 60 atoms in the conventional cell
Cell: a = 4.175 Å, b = 18.372 Å, c = 15.084 Å
Er ×4; neighbours 8 Ge at 2.97–3.77 Å, 5 Zn at 3.12–3.79 Å, 6 Er at 3.65–4.18 Å
Er ×4; neighbours 6 Ge at 2.85–2.92 Å, 5 Zn at 3.25–3.43 Å, 6 Er at 3.65–4.18 Å
Er ×4; neighbours 6 Ge at 2.88–2.98 Å, 7 Zn at 3.28–3.46 Å, 6 Er at 3.73–4.18 Å
Er ×4; neighbours 8 Ge at 2.98–3.60 Å, 5 Zn at 3.00–3.07 Å, 6 Er at 3.69–4.18 Å
Zn ×4; neighbours 4 Ge at 2.48–2.71 Å, 2 Zn at 3.03 Å, 5 Er at 3.07–3.36 Å
Zn ×4; neighbours 4 Ge at 2.52–2.64 Å, 2 Zn at 2.64–2.73 Å, 4 Er at 3.43–3.46 Å
Zn ×4; neighbours 4 Ge at 2.48–2.70 Å, 2 Zn at 3.03 Å, 5 Er at 3.21–3.42 Å
Zn ×4; neighbours 4 Ge at 2.51–2.61 Å, 5 Zn at 2.73–3.03 Å, 2 Er at 3.00–3.12 Å
Zn ×4; neighbours 4 Ge at 2.48–2.56 Å, 1 Zn at 2.64 Å, 6 Er at 3.00–3.79 Å
Ge ×4; neighbours 4 Zn at 2.48–2.53 Å, 4 Er at 2.87–3.60 Å
Ge ×4; neighbours 1 Ge at 2.50 Å, 1 Zn at 2.57 Å, 6 Er at 2.92–3.07 Å
Ge ×4; neighbours 4 Zn at 2.48–2.54 Å, 4 Er at 2.86–3.77 Å
Ge ×4; neighbours 1 Ge at 2.50 Å, 2 Zn at 2.53–2.56 Å, 6 Er at 2.98–3.13 Å
Ge ×4; neighbours 5 Zn at 2.55–2.71 Å, 4 Er at 2.98 Å
Ge ×4; neighbours 4 Zn at 2.48–2.64 Å, 4 Er at 2.85–3.45 Å
Volume 289.3 Å³ per formula unit, formation energy -897 kJ/mol

Er6Zn23Ge
Space group Fm-3m (No. 225), 120 atoms in the conventional cell
Cell: a = 12.683 Å
Er ×24; neighbours 1 Ge at 2.75 Å, 13 Zn at 3.01–3.59 Å, 4 Er at 3.89 Å
Zn ×32; neighbours 7 Zn at 2.73–2.75 Å, 3 Er at 3.01 Å
Zn ×24; neighbours 8 Zn at 2.59–2.75 Å, 4 Er at 3.20 Å
Zn ×4; neighbours 8 Zn at 2.75 Å, 6 Er at 3.59 Å
Zn ×32; neighbours 9 Zn at 2.59–2.92 Å, 3 Er at 3.09 Å
Ge ×4; neighbours 6 Er at 2.75 Å
Volume 510.0 Å³ per formula unit, formation energy -1036 kJ/mol